Polymorphs of Rb3Al (computed, from a machine-learned potential, ±3 kJ/mol)

A) I4/mmm, 206.7 Å³ per formula unit, relative energy 0.0 kJ/mol; a = 6.283 Å, c = 10.471 Å
   Rb (0.000, 0.500, 0.250): 4 Al at 4.09 Å, 10 Rb at 4.09–5.24 Å
   Rb (0.500, 0.500, 0.000): 8 Rb at 4.09 Å
   Al (0.500, 0.500, 0.500): 8 Rb at 4.09 Å

B) Fm-3m, 206.8 Å³ per formula unit, relative energy 0.3 kJ/mol; a = 9.388 Å
   Rb (0.750, 0.250, 0.250): 4 Al at 4.07 Å, 10 Rb at 4.07–4.69 Å
   Rb (0.000, 0.000, 0.000): 8 Rb at 4.07 Å
   Al (0.000, 0.000, 0.500): 8 Rb at 4.07 Å

Polymorphs of RbMg6B (±7 meV/atom)

A) Amm2, 198.6 Å³ per formula unit, relative energy 40 meV/atom; a = 3.224 Å, b = 8.590 Å, c = 14.343 Å
   Rb (0.500, 0.000, 0.338): 2 Rb at 3.22 Å, 10 Mg at 3.36–4.36 Å, 2 B at 3.79 Å
   Mg (0.500, 0.305, 0.636): 2 B at 2.38 Å, 8 Mg at 3.01–3.39 Å, 1 Rb at 3.36 Å
   Mg (0.500, 0.000, 0.786): 10 Mg at 3.22–3.39 Å, 2 Rb at 4.36 Å
   Mg (0.000, 0.334, 0.460): 1 B at 2.46 Å, 8 Mg at 2.85–3.39 Å, 2 Rb at 3.72 Å
   Mg (0.000, 0.000, 0.586): 10 Mg at 3.16–3.39 Å, 2 Rb at 3.89 Å
   B (0.000, 0.000, 0.099): 6 Mg at 2.38–2.46 Å, 2 Rb at 3.79 Å

B) P1, 200.9 Å³ per formula unit, relative energy 0 meV/atom; a = 3.288 Å, b = 6.764 Å, c = 9.279 Å, α = 76.8 °, β = 89.8 °, γ = 89.8 °
   Rb (0.504, 0.239, 0.573): 2 Rb at 3.29 Å, 14 Mg at 3.54–4.23 Å
   Mg (0.500, 0.122, 0.220): 9 Mg at 3.04–3.29 Å, 1 Rb at 3.54 Å
   Mg (0.497, 0.875, 0.973): 1 B at 2.43 Å, 9 Mg at 3.05–3.29 Å, 1 Rb at 3.96 Å
   Mg (1.000, 0.264, 0.939): 2 B at 2.43 Å, 8 Mg at 2.90–3.29 Å, 2 Rb at 3.81 Å
   Mg (1.000, 0.679, 0.764): 2 B at 2.49 Å, 6 Mg at 2.90–3.29 Å, 4 Rb at 4.13–4.15 Å
   Mg (0.996, 0.527, 0.159): 2 B at 2.49 Å, 8 Mg at 3.00–3.29 Å, 2 Rb at 4.21–4.23 Å
   Mg (0.004, 0.772, 0.414): 6 Mg at 3.10–3.29 Å, 4 Rb at 3.92–4.13 Å
   B (0.499, 0.521, 0.958): 7 Mg at 2.43–2.49 Å

Polymorphs of RbMg6BO8 (±2 kcal/mol)

a) Amm2, 191.6 Å³ per formula unit, relative energy 40.0 kcal/mol; a = 6.938 Å, b = 7.497 Å, c = 7.366 Å
   Rb: 6 O at 2.46–2.70 Å
   Mg: 4 O at 1.96–2.04 Å
   B: 4 O at 1.43–1.60 Å
   O: 0 to 1 B at 1.43–1.60 Å, 2 to 4 Mg at 1.96–2.04 Å, 0 to 2 Rb at 2.46–2.70 Å
b) P1, 192.1 Å³ per formula unit, relative energy 0.0 kcal/mol; a = 4.166 Å, b = 4.167 Å, c = 11.156 Å, α = 94.4 °, β = 95.7 °, γ = 90.9 °
   Rb: 7 O at 2.59–3.73 Å
   Mg: 5 to 6 O at 1.95–2.24 Å
   B: 3 O at 1.32–1.56 Å
   O: 1 to 6 Mg at 1.95–2.24 Å, 0 to 2 Rb at 2.59–3.73 Å, 0 to 1 B at 1.32–1.56 Å

Polymorphs of RbNaH4B4O13 (±15 kJ/mol)

1) P2_1/c, 292.8 Å³ per formula unit, energy above the lowest 0.0 kJ/mol; a = 7.062 Å, b = 11.128 Å, c = 14.917 Å, β = 92.5 °
   Rb: 9 O at 2.72–3.33 Å
   Na: 8 O at 2.32–2.95 Å
   B: 3 to 4 O at 1.36–1.53 Å
   H: 1 O at 0.96–0.99 Å
   O: 0 to 2 B at 1.36–1.53 Å, 0 to 1 Na at 2.32–2.95 Å, 0 to 2 Rb at 2.72–3.33 Å, 0 to 1 H at 0.96–0.99 Å, 0 to 1 O at 1.20 Å

2) P2_1/c, 264.7 Å³ per formula unit, energy above the lowest 121.6 kJ/mol; a = 6.830 Å, b = 11.161 Å, c = 13.978 Å, β = 96.5 °
   Rb: 11 O at 2.94–3.76 Å
   Na: 8 O at 2.27–3.02 Å
   B: 3 to 4 O at 1.35–1.53 Å
   H: 1 O at 0.96–0.99 Å
   O: 0 to 2 B at 1.35–1.53 Å, 0 to 1 Na at 2.27–3.02 Å, 0 to 2 Rb at 2.94–3.76 Å, 0 to 1 H at 0.96–0.99 Å, 0 to 2 O at 1.26 Å

Crystal structure (±0.03 eV/atom)

### Rb4BaV6O18
Space group R3c (No. 161), 174 atoms in the conventional cell
Cell: a = 13.683 Å, c = 19.291 Å
Rb ×6 at 0.3333 0.6667 0.1697
Rb ×18 at 0.7452 0.6640 0.1714
Ba ×6 at 0.3333 0.6667 0.4008
V ×18 at 0.1846 0.2393 0.1402
V ×18 at 0.1367 0.4080 0.0245
O ×18 at 0.3202 0.9875 0.3171
O ×18 at 0.4531 0.9038 0.3781
O ×18 at 0.1452 0.2980 0.0699
O ×18 at 0.4816 0.7735 0.7910
O ×18 at 0.5685 0.4411 0.1303
O ×18 at 0.1522 0.5096 0.0761
Volume 521.3 Å³ per formula unit, formation energy −2.535 eV/atom

Polymorphs of Rb3Ba (±0.6 kcal/mol)

A) Fm-3m, 315.4 Å³ per formula unit, energy above the lowest 0.5 kcal/mol; a = 10.806 Å
   Rb (0.250, 0.250, 0.250): 10 Rb at 4.68–5.40 Å, 4 Ba at 4.68 Å
   Rb (0.000, 0.000, 0.500): 8 Rb at 4.68 Å, 6 Ba at 5.40 Å
   Ba (0.500, 0.000, 0.500): 14 Rb at 4.68–5.40 Å
B) I4/mmm, 326.8 Å³ per formula unit, energy above the lowest 0.0 kcal/mol; a = 6.807 Å, c = 14.103 Å
   Rb (0.000, 0.500, 0.250): 8 Rb at 4.81–4.90 Å, 4 Ba at 4.90 Å
   Rb (0.000, 0.000, 0.500): 4 Ba at 4.81 Å, 8 Rb at 4.90 Å
   Ba (0.500, 0.500, 0.500): 12 Rb at 4.81–4.90 Å